Relaxed crystal structures (calculated, ±5 kJ/mol per atom)

### LiMn3Al2H6O12
Space group Cc (No. 9), 96 atoms in the conventional cell
Cell: a = 5.003 Å, b = 8.755 Å, c = 18.980 Å, β = 95.30 °
Li ×4 at 0.6661 0.4162 0.2499; neighbours 6 O at 2.05–2.07 Å
Mn ×4 at 0.9199 0.2516 0.5000; neighbours 6 O at 1.89–1.94 Å
Mn ×4 at 0.9173 0.4162 0.0000; neighbours 6 O at 1.93–2.08 Å
Mn ×4 at 0.4149 0.4160 0.5000; neighbours 6 O at 1.89–1.94 Å
Al ×4 at 0.1655 0.2500 0.2498; neighbours 6 O at 1.88 Å
Al ×4 at 0.1660 0.4172 0.7503; neighbours 6 O at 1.88 Å
H ×4 at 0.8071 0.4065 0.6471; neighbours 1 O at 0.97 Å
H ×4 at 0.8033 0.2363 0.1472; neighbours 1 O at 0.97 Å
H ×4 at 0.0263 0.0928 0.3531; neighbours 1 O at 0.97 Å
H ×4 at 0.0263 0.2569 0.8529; neighbours 1 O at 0.97 Å
H ×4 at 0.0543 0.4130 0.3525; neighbours 1 O at 0.97 Å
H ×4 at 0.7843 0.0827 0.6472; neighbours 1 O at 0.97 Å
O ×4 at 0.7660 0.4135 0.5506; neighbours 3 Mn at 1.91–1.96 Å
O ×4 at 0.8279 0.4026 0.6983; neighbours 1 H at 0.97 Å, 2 Al at 1.88 Å, 1 Li at 2.07 Å
O ×4 at 0.8274 0.2351 0.1985; neighbours 1 H at 0.97 Å, 2 Al at 1.88 Å, 1 Li at 2.06 Å
O ×4 at 0.7566 0.2353 0.0535; neighbours 3 Mn at 1.89–2.08 Å
O ×4 at 0.0041 0.0972 0.3019; neighbours 1 H at 0.97 Å, 2 Al at 1.88 Å, 1 Li at 2.07 Å
O ×4 at 0.0627 0.0841 0.4499; neighbours 3 Mn at 1.92 Å
O ×4 at 0.0688 0.2461 0.9494; neighbours 3 Mn at 1.91–1.96 Å
O ×4 at 0.0033 0.2644 0.8018; neighbours 1 H at 0.97 Å, 2 Al at 1.88 Å, 1 Li at 2.07 Å
O ×4 at 0.5445 0.0839 0.8012; neighbours 1 H at 0.97 Å, 2 Al at 1.88 Å, 1 Li at 2.05 Å
O ×4 at 0.5784 0.0968 0.9464; neighbours 3 Mn at 1.89–2.08 Å
O ×4 at 0.2720 0.4164 0.0501; neighbours 3 Mn at 1.92 Å
O ×4 at 0.7872 0.0833 0.6983; neighbours 1 H at 0.97 Å, 2 Al at 1.89 Å, 1 Li at 2.05 Å
Volume 206.9 Å³ per formula unit, formation energy -4675 kJ/mol

### LiMn3Al2H6O12
Space group P-1 (No. 2), 48 atoms in the conventional cell
Cell: a = 5.763 Å, b = 7.771 Å, c = 10.075 Å, α = 110.07 °, β = 90.05 °, γ = 100.56 °
Li ×2 at 0.9190 0.1538 0.5029; neighbours 6 O at 1.90–2.24 Å
Mn ×2 at 0.9149 0.1597 0.9936; neighbours 6 O at 1.87–1.93 Å
Mn ×2 at 0.5852 0.8401 0.0055; neighbours 6 O at 1.87–1.93 Å
Mn ×2 at 0.7499 0.5000 0.9999; neighbours 6 O at 1.94–2.15 Å
Al ×2 at 0.5884 0.8388 0.4964; neighbours 6 O at 1.79–2.02 Å
Al ×2 at 0.7562 0.5012 0.5010; neighbours 6 O at 1.86–1.97 Å
H ×2 at 0.0043 0.5048 0.7114; neighbours 1 O at 0.97 Å
H ×2 at 0.8159 0.8512 0.2918; neighbours 1 O at 0.96 Å
H ×2 at 0.6444 0.1341 0.7082; neighbours 1 O at 0.97 Å
H ×2 at 0.8140 0.8068 0.7015; neighbours 1 O at 0.97 Å
H ×2 at 0.6651 0.1914 0.3039; neighbours 1 O at 0.97 Å
H ×2 at 0.4964 0.4924 0.7082; neighbours 1 O at 0.98 Å
O ×2 at 0.8488 0.8944 0.8984; neighbours 3 Mn at 1.92–1.93 Å
O ×2 at 0.0200 0.5776 0.9042; neighbours 3 Mn at 1.91–1.94 Å
O ×2 at 0.9922 0.4652 0.6088; neighbours 1 H at 0.97 Å, 2 Al at 1.86 Å, 1 Li at 2.24 Å
O ×2 at 0.8295 0.8801 0.3926; neighbours 1 H at 0.96 Å, 1 Al at 1.79 Å, 2 Li at 1.90–2.00 Å
O ×2 at 0.6326 0.0934 0.6053; neighbours 1 H at 0.97 Å, 2 Al at 1.87 Å, 1 Li at 2.02 Å
O ×2 at 0.6745 0.2025 0.8892; neighbours 3 Mn at 1.88–2.15 Å
O ×2 at 0.7957 0.7582 0.5989; neighbours 1 H at 0.97 Å, 2 Al at 1.87–1.90 Å, 1 Li at 2.07 Å
O ×2 at 0.6677 0.2438 0.4062; neighbours 1 H at 0.97 Å, 2 Al at 1.87–1.91 Å, 1 Li at 2.09 Å
O ×2 at 0.8235 0.7967 0.1089; neighbours 3 Mn at 1.87–2.15 Å
O ×2 at 0.6517 0.1051 0.1014; neighbours 3 Mn at 1.92–1.93 Å
O ×2 at 0.5187 0.5762 0.9025; neighbours 3 Mn at 1.92–1.95 Å
O ×2 at 0.4873 0.4409 0.6047; neighbours 1 H at 0.98 Å, 3 Al at 1.95–2.02 Å
Volume 207.8 Å³ per formula unit, formation energy -4635 kJ/mol

### LiMn3Al2H6O12
Space group P-1 (No. 2), 48 atoms in the conventional cell
Cell: a = 5.814 Å, b = 7.636 Å, c = 10.054 Å, α = 109.64 °, β = 90.41 °, γ = 100.54 °
Li ×2 at 0.6574 0.1562 0.5019; neighbours 6 O at 1.93–2.09 Å
Mn ×2 at 0.6628 0.1690 0.0042; neighbours 6 O at 1.88–1.94 Å
Mn ×1 at 0.5000 0.5000 0.0000; neighbours 6 O at 1.90–1.92 Å
Mn ×2 at 0.1641 0.1669 0.0010; neighbours 6 O at 1.92–1.93 Å
Mn ×1 at 0.0000 0.5000 0.0000; neighbours 6 O at 1.93–2.12 Å
Al ×1 at 0.5000 0.5000 0.5000; neighbours 6 O at 1.87–1.94 Å
Al ×2 at 0.1705 0.1609 0.5028; neighbours 6 O at 1.79–2.02 Å
Al ×1 at 0.0000 0.5000 0.5000; neighbours 6 O at 1.85–1.93 Å
H ×2 at 0.7459 0.4902 0.7036; neighbours 1 O at 0.97 Å
H ×2 at 0.6081 0.8448 0.2909; neighbours 1 O at 0.96 Å
H ×2 at 0.7432 0.5096 0.2894; neighbours 1 O at 0.99 Å
H ×2 at 0.5947 0.8080 0.7031; neighbours 1 O at 0.97 Å
H ×2 at 0.0762 0.8600 0.2915; neighbours 1 O at 0.97 Å
H ×2 at 0.0622 0.8100 0.6985; neighbours 1 O at 0.97 Å
O ×2 at 0.6022 0.9006 0.8981; neighbours 3 Mn at 1.92 Å
O ×2 at 0.7636 0.5638 0.8988; neighbours 3 Mn at 1.92 Å
O ×2 at 0.7389 0.4508 0.6011; neighbours 1 H at 0.97 Å, 2 Al at 1.88 Å, 1 Li at 2.09 Å
O ×2 at 0.6110 0.8818 0.3922; neighbours 1 H at 0.96 Å, 1 Al at 1.79 Å, 2 Li at 1.93–1.98 Å
O ×2 at 0.7079 0.4292 0.1107; neighbours 3 Mn at 1.88–2.12 Å
O ×2 at 0.7640 0.5562 0.3936; neighbours 1 H at 0.99 Å, 3 Al at 1.93–2.02 Å
O ×2 at 0.4295 0.2310 0.9006; neighbours 3 Mn at 1.92 Å
O ×2 at 0.5819 0.7607 0.6005; neighbours 1 H at 0.97 Å, 2 Al at 1.87–1.91 Å, 1 Li at 2.03 Å
O ×2 at 0.0990 0.8976 0.8962; neighbours 3 Mn at 1.93 Å
O ×2 at 0.0832 0.9041 0.3940; neighbours 1 H at 0.97 Å, 2 Al at 1.87–1.90 Å, 1 Li at 2.03 Å
O ×2 at 0.9256 0.2270 0.9010; neighbours 3 Mn at 1.92–1.95 Å
O ×2 at 0.0475 0.7593 0.5960; neighbours 1 H at 0.97 Å, 2 Al at 1.85–1.91 Å, 1 Li at 2.09 Å
Volume 206.1 Å³ per formula unit, formation energy -4624 kJ/mol